## Crystal structures (computed, from a machine-learned potential, ±0.05 eV/atom)

### Sc5Sb3
Space group Pnma (No. 62), 32 atoms in the conventional cell
Cell: a = 7.535 Å, b = 8.715 Å, c = 11.028 Å
Sc ×4; neighbours 5 Sb at 2.93–2.97 Å, 8 Sc at 3.08–3.50 Å
Sc ×4; neighbours 5 Sb at 2.86–3.08 Å, 10 Sc at 3.18–4.10 Å
Sc ×4; neighbours 6 Sb at 2.88–3.14 Å, 8 Sc at 3.20–3.82 Å
Sc ×8; neighbours 5 Sb at 2.85–3.19 Å, 9 Sc at 3.08–4.10 Å
Sb ×4; neighbours 8 Sc at 2.85–3.14 Å
Sb ×8; neighbours 9 Sc at 2.94–3.19 Å
Volume 181.1 Å³ per formula unit, formation energy -0.963 eV/atom

### TbScSb
Space group P4/nmm (No. 129), 6 atoms in the conventional cell
Cell: a = 4.306 Å, c = 8.124 Å
Tb ×2; neighbours 5 Sb at 3.12–3.14 Å, 4 Sc at 3.56 Å, 8 Tb at 3.91–4.31 Å
Sc ×2; neighbours 4 Sb at 3.04 Å, 4 Sc at 3.04 Å, 4 Tb at 3.56 Å
Sb ×2; neighbours 4 Sc at 3.04 Å, 5 Tb at 3.12–3.14 Å
Volume 75.3 Å³ per formula unit, formation energy -1.002 eV/atom
Same arrangement of atoms: SmTiGe

### Sb2Se3
Space group Pnma (No. 62), 20 atoms in the conventional cell
Cell: a = 12.297 Å, b = 3.799 Å, c = 12.172 Å
Sb ×4; neighbours 3 Se at 2.59–2.63 Å
Sb ×4; neighbours 3 Se at 2.59–2.63 Å
Se ×4; neighbours 2 Sb at 2.63 Å
Se ×4; neighbours 2 Sb at 2.59 Å
Se ×4; neighbours 2 Sb at 2.63 Å
Volume 142.1 Å³ per formula unit, formation energy -0.215 eV/atom

### Sb2Se3
Space group Pnma (No. 62), 20 atoms in the conventional cell
Cell: a = 12.131 Å, b = 3.804 Å, c = 12.341 Å
Sb ×4; neighbours 3 Se at 2.59–2.64 Å
Sb ×4; neighbours 3 Se at 2.59–2.64 Å
Se ×4; neighbours 2 Sb at 2.64 Å
Se ×4; neighbours 2 Sb at 2.59 Å
Se ×4; neighbours 2 Sb at 2.64 Å
Volume 142.3 Å³ per formula unit, formation energy -0.213 eV/atom

### Sb2Se3
Space group Pnma (No. 62), 20 atoms in the conventional cell
Cell: a = 11.734 Å, b = 3.958 Å, c = 11.546 Å
Sb ×4; neighbours 5 Se at 2.59–2.98 Å
Sb ×4; neighbours 3 Se at 2.66 Å
Se ×4; neighbours 3 Sb at 2.59–2.98 Å
Se ×4; neighbours 3 Sb at 2.66–2.79 Å
Se ×4; neighbours 2 Sb at 2.67 Å
Volume 134.0 Å³ per formula unit, formation energy -0.278 eV/atom

### SrSbSe3
Space group P2_12_12_1 (No. 19), 80 atoms in the conventional cell
Cell: a = 4.236 Å, b = 15.297 Å, c = 33.269 Å
Sr ×4; neighbours 9 Se at 3.11–3.34 Å
Sr ×4; neighbours 9 Se at 3.05–3.34 Å
Sr ×4; neighbours 9 Se at 3.04–3.55 Å
Sr ×4; neighbours 9 Se at 3.10–3.68 Å
Sb ×4; neighbours 3 Se at 2.58–2.68 Å
Sb ×4; neighbours 4 Se at 2.56–3.00 Å
Sb ×4; neighbours 3 Se at 2.61–2.72 Å
Sb ×4; neighbours 4 Se at 2.56–3.10 Å
Se ×4; neighbours 2 Sb at 2.68–2.72 Å, 1 Sr at 3.42 Å
Se ×4; neighbours 3 Sb at 2.63–3.10 Å, 1 Sr at 3.34 Å
Se ×4; neighbours 2 Sb at 2.66–2.85 Å, 1 Sr at 3.19 Å
Se ×4; neighbours 1 Se at 2.43 Å, 4 Sr at 3.15–3.31 Å
Se ×4; neighbours 1 Sb at 2.56 Å, 4 Sr at 3.10–3.18 Å
Se ×4; neighbours 1 Sb at 2.56 Å, 4 Sr at 3.04–3.14 Å
Se ×4; neighbours 2 Sb at 2.66–2.80 Å, 2 Sr at 3.27–3.68 Å
Se ×4; neighbours 1 Sb at 2.58 Å, 4 Sr at 3.04–3.22 Å
Se ×4; neighbours 1 Se at 2.45 Å, 4 Sr at 3.16–3.59 Å
Se ×4; neighbours 1 Sb at 2.64 Å, 4 Sr at 3.12–3.18 Å
Se ×4; neighbours 1 Sb at 2.61 Å, 3 Sr at 3.20–3.64 Å
Se ×4; neighbours 2 Se at 2.43–2.45 Å, 4 Sr at 3.06–3.55 Å
Volume 134.7 Å³ per formula unit, formation energy -1.115 eV/atom

### Sb2Te2Se
Space group R-3m (No. 166), 15 atoms in the conventional cell
Cell: a = 4.161 Å, c = 29.708 Å
Sb ×6; neighbours 3 Te at 2.97 Å, 3 Se at 2.99 Å
Te ×6; neighbours 3 Sb at 2.97 Å
Se ×3; neighbours 6 Sb at 2.99 Å
Volume 148.5 Å³ per formula unit, formation energy -0.183 eV/atom

### Sb2TeSe2
Space group R3m (No. 160), 15 atoms in the conventional cell
Cell: a = 4.085 Å, c = 28.957 Å
Sb ×3; neighbours 6 Se at 2.80–2.97 Å
Sb ×3; neighbours 3 Te at 2.95 Å, 3 Se at 3.00 Å
Te ×3; neighbours 3 Sb at 2.95 Å
Se ×3; neighbours 6 Sb at 2.97–3.00 Å
Se ×3; neighbours 3 Sb at 2.80 Å
Volume 139.5 Å³ per formula unit, formation energy -0.216 eV/atom
Same arrangement of atoms: Bi2TeSe2